Crystal structures (calculated, machine-learned potential, ±0.05 eV/atom)

### Li2VPb2
Space group P4/mbm (No. 127), 10 atoms in the conventional cell
Cell: a = 7.786 Å, c = 3.174 Å
Li ×4 at 0.1168 0.6168 0.0000; neighbours 3 Li at 2.57–3.17 Å, 6 Pb at 2.73–2.85 Å, 2 V at 3.12 Å
V ×2 at 0.5000 0.5000 0.0000; neighbours 4 Li at 3.12 Å, 2 V at 3.17 Å, 8 Pb at 3.27 Å
Pb ×4 at 0.6810 0.1810 0.5000; neighbours 6 Li at 2.73–2.85 Å, 2 Pb at 3.17 Å, 4 V at 3.27 Å
Volume 96.2 Å³ per formula unit, formation energy 0.118 eV/atom

---

### NaAlBr4
Space group Pnma (No. 62), 24 atoms in the conventional cell
Cell: a = 13.707 Å, b = 7.379 Å, c = 7.340 Å
Na ×4 at 0.1536 0.7500 0.5493; neighbours 6 Br at 2.92–3.05 Å
Al ×4 at 0.3994 0.7500 0.7970; neighbours 4 Br at 2.28–2.31 Å
Br ×4 at 0.4460 0.7500 0.0981; neighbours 1 Al at 2.30 Å, 1 Na at 3.04 Å
Br ×8 at 0.3018 0.5023 0.7350; neighbours 1 Al at 2.31 Å, 2 Na at 3.03–3.05 Å
Br ×4 at 0.0358 0.7500 0.8807; neighbours 1 Al at 2.28 Å, 1 Na at 2.92 Å
Volume 185.6 Å³ per formula unit, formation energy -1.529 eV/atom

---

### Na2VCPO7
Space group P2_1/m (No. 11), 24 atoms in the conventional cell
Cell: a = 5.138 Å, b = 6.439 Å, c = 8.889 Å, β = 91.01 °
Na ×4 at 0.7635 0.4911 0.7278; neighbours 6 O at 2.23–2.66 Å
V ×2 at 0.2090 0.7500 0.8500; neighbours 6 O at 1.98–2.08 Å
P ×2 at 0.2878 0.2500 0.9229; neighbours 4 O at 1.53 Å
C ×2 at 0.2835 0.7500 0.5805; neighbours 3 O at 1.24–1.32 Å
O ×2 at 0.6696 0.2500 0.5555; neighbours 1 C at 1.24 Å, 2 Na at 2.23 Å
O ×2 at 0.0523 0.7500 0.6371; neighbours 1 C at 1.30 Å, 1 V at 2.04 Å, 2 Na at 2.38 Å
O ×2 at 0.4685 0.7500 0.6856; neighbours 1 C at 1.32 Å, 1 V at 2.00 Å, 2 Na at 2.28 Å
O ×2 at 0.8465 0.7500 0.9236; neighbours 1 P at 1.54 Å, 1 V at 1.98 Å, 2 Na at 2.44 Å
O ×2 at 0.5854 0.2500 0.9464; neighbours 1 P at 1.54 Å, 1 V at 2.08 Å, 2 Na at 2.66 Å
O ×4 at 0.2020 0.0573 0.8339; neighbours 1 P at 1.53 Å, 1 V at 1.98 Å, 1 Na at 2.45 Å
Volume 147.0 Å³ per formula unit, formation energy -2.314 eV/atom

---

### K2W3Te2O5
Space group P-1 (No. 2), 48 atoms in the conventional cell
Cell: a = 5.428 Å, b = 8.952 Å, c = 21.266 Å, α = 89.43 °, β = 89.99 °, γ = 89.83 °
K ×2 at 0.8972 0.9568 0.6802; neighbours 4 O at 2.67–3.39 Å, 2 Te at 3.46–3.65 Å
K ×2 at 0.4009 0.0429 0.8198; neighbours 4 O at 2.68–3.36 Å, 2 Te at 3.46–3.65 Å
K ×2 at 0.9499 0.7374 0.9173; neighbours 4 O at 2.55–3.05 Å, 2 Te at 3.53–3.77 Å
K ×2 at 0.4511 0.2624 0.5827; neighbours 4 O at 2.55–3.05 Å, 2 Te at 3.53–3.77 Å
Te ×2 at 0.0294 0.6238 0.5511; neighbours 3 O at 1.87–2.11 Å, 1 Te at 2.97 Å
Te ×2 at 0.5304 0.3763 0.9488; neighbours 3 O at 1.87–2.11 Å, 1 Te at 2.97 Å
Te ×2 at 0.3751 0.8712 0.5788; neighbours 1 W at 2.79 Å, 1 Te at 2.97 Å, 4 K at 3.46–3.77 Å
Te ×2 at 0.8783 0.1289 0.9212; neighbours 1 W at 2.79 Å, 1 Te at 2.97 Å, 4 K at 3.46–3.77 Å
W ×2 at 0.3529 0.6828 0.7656; neighbours 2 O at 1.87–1.93 Å, 4 W at 2.43–2.85 Å
W ×2 at 0.8548 0.3172 0.7343; neighbours 2 O at 1.87–1.93 Å, 4 W at 2.43–2.85 Å
W ×2 at 0.8470 0.5978 0.7595; neighbours 3 O at 2.01–2.05 Å, 5 W at 2.57–2.85 Å
W ×2 at 0.3481 0.4021 0.7404; neighbours 3 O at 2.01–2.05 Å, 5 W at 2.57–2.85 Å
W ×2 at 0.5036 0.6372 0.6600; neighbours 2 O at 1.87–2.08 Å, 3 W at 2.43–2.84 Å, 1 Te at 2.79 Å
W ×2 at 0.0049 0.3628 0.8399; neighbours 2 O at 1.87–2.08 Å, 3 W at 2.43–2.84 Å, 1 Te at 2.79 Å
O ×2 at 0.3487 0.3686 0.8342; neighbours 2 W at 1.87–2.01 Å, 1 K at 2.95 Å
O ×2 at 0.8475 0.6313 0.6658; neighbours 2 W at 1.87–2.01 Å, 1 K at 2.95 Å
O ×2 at 0.2881 0.5285 0.5938; neighbours 1 Te at 1.87 Å, 1 W at 2.08 Å, 1 K at 2.55 Å
O ×2 at 0.7882 0.4716 0.9061; neighbours 1 Te at 1.87 Å, 1 W at 2.08 Å, 1 K at 2.55 Å
O ×2 at 0.0450 0.7864 0.7771; neighbours 2 W at 1.93–2.04 Å, 3 K at 2.67–3.15 Å
O ×2 at 0.5480 0.2133 0.7228; neighbours 2 W at 1.93–2.04 Å, 3 K at 2.68–3.12 Å
O ×2 at 0.1289 0.5877 0.4651; neighbours 2 Te at 1.94–2.11 Å, 1 K at 2.83 Å
O ×2 at 0.6297 0.4122 0.0349; neighbours 2 Te at 1.94–2.11 Å, 1 K at 2.83 Å
O ×2 at 0.8877 0.6887 0.3237; neighbours 2 W at 1.87–2.05 Å, 2 K at 2.75–3.39 Å
O ×2 at 0.3897 0.3110 0.1763; neighbours 2 W at 1.87–2.05 Å, 2 K at 2.75–3.36 Å
Volume 258.3 Å³ per formula unit, formation energy -1.009 eV/atom

---

### NaBrO3
Space group P2_13 (No. 198), 20 atoms in the conventional cell
Cell: a = 6.636 Å
Na ×4 at 0.0778 0.0778 0.0778; neighbours 6 O at 2.38–2.48 Å
Br ×4 at 0.4042 0.4042 0.4042; neighbours 3 O at 1.65 Å
O ×12 at 0.2147 0.4022 0.0061; neighbours 1 Br at 1.65 Å, 2 Na at 2.38–2.48 Å
Volume 73.0 Å³ per formula unit, formation energy -0.687 eV/atom

---

### C4O3
Space group P1 (No. 1), 84 atoms in the conventional cell
Cell: a = 10.021 Å, b = 10.061 Å, c = 10.072 Å, α = 90.38 °, β = 90.33 °, γ = 90.39 °
C: neighbours 1 to 3 C at 1.38–1.48 Å, 0 to 2 O at 1.19–1.39 Å
O: neighbours 1 to 2 C at 1.19–1.39 Å
Volume 84.6 Å³ per formula unit, formation energy -0.672 eV/atom